Relaxed crystal structures (calculated, ±0.05 eV per atom)

### CeNiSb2
Space group P4/nmm (No. 129), 8 atoms in the conventional cell, origin choice 2
Cell: a = 4.352 Å, c = 9.705 Å
Ce ×2 at 0.7500 0.7500 0.2405; neighbours 4 Ni at 3.19 Å, 9 Sb at 3.24–3.66 Å, 4 Ce at 4.35 Å
Ni ×2 at 0.2500 0.7500 0.0000; neighbours 4 Sb at 2.55 Å, 4 Ni at 3.08 Å, 4 Ce at 3.19 Å
Sb ×2 at 0.2500 0.2500 0.1366; neighbours 4 Ni at 2.55 Å, 5 Ce at 3.24–3.66 Å
Sb ×2 at 0.7500 0.2500 0.5000; neighbours 4 Sb at 3.08 Å, 4 Ce at 3.33 Å
Volume 91.9 Å³ per formula unit, formation energy -3.63 eV per formula unit

### CaB2H3
Space group P2_1/c (No. 14), 24 atoms in the conventional cell
Cell: a = 3.510 Å, b = 3.626 Å, c = 16.440 Å, β = 92.99 °
Ca ×4 at 0.7760 0.4526 0.1166; neighbours 7 H at 2.11–2.63 Å, 7 B at 2.48–2.86 Å
B ×4 at 0.7537 0.9406 0.9891; neighbours 1 H at 1.22 Å, 2 B at 1.80–1.88 Å, 4 Ca at 2.74–2.86 Å
B ×4 at 0.8849 0.5437 0.7472; neighbours 2 H at 1.23 Å, 2 B at 1.98 Å, 3 Ca at 2.48–2.83 Å
H ×4 at 0.6429 0.5449 0.6903; neighbours 1 B at 1.23 Å, 2 Ca at 2.24 Å
H ×4 at 0.7433 0.6281 0.9611; neighbours 1 B at 1.22 Å, 3 Ca at 2.19–2.63 Å
H ×4 at 0.3109 0.4588 0.1927; neighbours 1 B at 1.23 Å, 2 Ca at 2.11–2.20 Å
Volume 52.2 Å³ per formula unit, formation energy -0.98 eV per formula unit